Crystal structures (calculated, ±3 kJ/mol per atom)

Fe3O2F4
Space group P4_2/mnm (No. 136), 18 atoms in the conventional cell
Cell: a = 4.607 Å, c = 9.380 Å
Fe ×4 at 0.0000 0.0000 0.8525; neighbours 2 O at 1.89 Å, 4 F at 1.99–2.06 Å
Fe ×2 at 0.0000 0.0000 0.5000; neighbours 2 O at 1.97 Å, 4 F at 2.14 Å
O ×4 at 0.1984 0.8016 0.0000; neighbours 3 Fe at 1.89–1.97 Å
F ×8 at 0.1978 0.8022 0.3185; neighbours 3 Fe at 1.99–2.14 Å
Volume 99.5 Å³ per formula unit, formation energy -1904 kJ/mol

Fe2OF3
Space group C2 (No. 5), 36 atoms in the conventional cell
Cell: a = 9.140 Å, b = 6.545 Å, c = 7.443 Å, β = 113.72 °
Fe ×4 at 0.6663 0.0027 0.1669; neighbours 2 O at 1.90 Å, 4 F at 1.99–2.08 Å
Fe ×4 at 0.6679 0.9754 0.6673; neighbours 1 O at 1.93 Å, 5 F at 2.06–2.09 Å
Fe ×2 at 0.5000 0.5216 0.5000; neighbours 2 O at 1.87 Å, 4 F at 1.99–2.16 Å
Fe ×2 at 0.5000 0.5367 0.0000; neighbours 1 O at 1.92 Å, 5 F at 2.08 Å
O ×4 at 0.3312 0.6810 0.3311; neighbours 3 Fe at 1.87–1.93 Å
O ×2 at 0.5000 0.8299 0.0000; neighbours 3 Fe at 1.90–1.92 Å
F ×4 at 0.3311 0.2908 0.3336; neighbours 3 Fe at 2.06–2.16 Å
F ×4 at 0.2351 0.0047 0.0283; neighbours 3 Fe at 1.99–2.08 Å
F ×4 at 0.9047 0.9889 0.6962; neighbours 3 Fe at 1.99–2.09 Å
F ×4 at 0.5683 0.0038 0.3625; neighbours 3 Fe at 1.99–2.09 Å
F ×2 at 0.5000 0.2173 0.0000; neighbours 3 Fe at 2.08–2.09 Å
Volume 67.9 Å³ per formula unit, formation energy -1302 kJ/mol

Fe3O4F2
Space group P1 (No. 1), 18 atoms in the conventional cell
Cell: a = 5.464 Å, b = 5.471 Å, c = 7.215 Å, α = 70.71 °, β = 70.67 °, γ = 71.15 °
Fe ×1 at 0.3039 0.3222 0.1581; neighbours 4 O at 1.87–1.97 Å, 2 F at 2.08–2.12 Å
Fe ×1 at 0.6537 0.6632 0.3321; neighbours 4 O at 1.92–1.95 Å, 2 F at 2.00–2.02 Å
Fe ×1 at 0.3497 0.3597 0.6849; neighbours 4 O at 1.86–1.97 Å, 2 F at 2.10 Å
Fe ×1 at 0.6687 0.6886 0.8305; neighbours 5 O at 1.92–2.01 Å, 1 F at 2.11 Å
Fe ×1 at 0.9988 0.0045 0.5024; neighbours 4 O at 1.83 Å, 2 F at 2.03–2.06 Å
Fe ×1 at 0.0214 0.9690 0.9954; neighbours 3 O at 1.85–1.96 Å, 3 F at 1.98–2.03 Å
O ×1 at 0.3433 0.9620 0.3406; neighbours 3 Fe at 1.84–1.97 Å
O ×1 at 0.0389 0.6605 0.6599; neighbours 3 Fe at 1.83–1.98 Å
O ×1 at 0.7683 0.7628 0.0419; neighbours 3 Fe at 1.92–1.97 Å
O ×1 at 0.2274 0.2210 0.9638; neighbours 3 Fe at 1.87–1.96 Å
O ×1 at 0.5767 0.5804 0.6253; neighbours 3 Fe at 1.86–2.01 Å
O ×1 at 0.6531 0.0486 0.6574; neighbours 3 Fe at 1.83–1.97 Å
O ×1 at 0.9534 0.3497 0.3423; neighbours 3 Fe at 1.85–1.95 Å
O ×1 at 0.3138 0.6803 0.9995; neighbours 3 Fe at 1.85–1.92 Å
F ×1 at 0.1103 0.1175 0.6976; neighbours 3 Fe at 1.98–2.11 Å
F ×1 at 0.4224 0.4240 0.3696; neighbours 3 Fe at 2.00–2.12 Å
F ×1 at 0.8925 0.8976 0.2973; neighbours 3 Fe at 2.00–2.06 Å
F ×1 at 0.7038 0.2885 0.0015; neighbours 3 Fe at 2.03–2.11 Å
Volume 93.2 Å³ per formula unit, formation energy -1551 kJ/mol